Crystal structures (calculated, machine-learned potential, ±0.03 eV per atom)

LiFeF3
Space group P-3 (No. 147), 60 atoms in the conventional cell
Cell: a = 5.681 Å, c = 22.734 Å
Li ×6 at 0.0007 0.3227 0.3755; neighbours 5 F at 1.84–2.02 Å
Li ×6 at 0.3364 0.0021 0.8733; neighbours 5 F at 1.91–2.01 Å
Fe ×2 at 0.6667 0.3333 0.0156; neighbours 7 F at 2.03–2.20 Å
Fe ×2 at 0.6667 0.3333 0.7638; neighbours 7 F at 2.10–2.14 Å
Fe ×2 at 0.0000 0.0000 0.2387; neighbours 7 F at 2.10–2.31 Å
Fe ×2 at 0.6667 0.3333 0.2679; neighbours 7 F at 2.01–2.19 Å
Fe ×2 at 0.6667 0.3333 0.5167; neighbours 7 F at 2.07–2.16 Å
Fe ×1 at 0.0000 0.0000 0.0000; neighbours 6 F at 2.07 Å
Fe ×1 at 0.0000 0.0000 0.5000; neighbours 6 F at 2.10 Å
F ×6 at 0.6738 0.0491 0.2109; neighbours 1 Li at 1.93 Å, 3 Fe at 2.09–2.14 Å
F ×6 at 0.6478 0.9486 0.0390; neighbours 1 Li at 2.01 Å, 3 Fe at 2.07–2.20 Å
F ×6 at 0.3593 0.0491 0.4622; neighbours 1 Li at 1.99 Å, 3 Fe at 2.09–2.16 Å
F ×6 at 0.2918 0.9517 0.2871; neighbours 1 Li at 2.02 Å, 3 Fe at 2.10–2.19 Å
F ×2 at 0.6667 0.3333 0.3563; neighbours 3 Li at 1.98 Å, 1 Fe at 2.01 Å
F ×2 at 0.6667 0.3333 0.6078; neighbours 3 Li at 1.96 Å, 1 Fe at 2.07 Å
F ×2 at 0.0000 0.0000 0.6183; neighbours 3 Li at 1.84 Å
F ×2 at 0.0000 0.0000 0.8628; neighbours 3 Li at 1.92 Å, 1 Fe at 2.31 Å
F ×2 at 0.6667 0.3333 0.8576; neighbours 3 Li at 1.91 Å, 1 Fe at 2.13 Å
F ×2 at 0.6667 0.3333 0.1048; neighbours 3 Li at 1.96 Å, 1 Fe at 2.03 Å
Volume 52.9 Å³ per formula unit, formation energy -13.55 eV per formula unit

---

LiFeF3
Space group P1 (No. 1), 10 atoms in the conventional cell
Cell: a = 3.177 Å, b = 6.135 Å, c = 6.182 Å, α = 72.16 °, β = 79.22 °, γ = 78.52 °
Li ×1 at 0.6337 0.0736 0.9945; neighbours 4 F at 1.85–2.01 Å
Li ×1 at 0.4847 0.4875 0.5021; neighbours 4 F at 1.87–1.95 Å
Fe ×1 at 0.9707 0.5056 0.0042; neighbours 6 F at 2.01–2.12 Å
Fe ×1 at 0.9876 0.9869 0.5017; neighbours 6 F at 2.04–2.10 Å
F ×1 at 0.3824 0.5472 0.1972; neighbours 1 Li at 1.88 Å, 2 Fe at 2.03 Å
F ×1 at 0.5870 0.7926 0.4458; neighbours 1 Li at 1.88 Å, 2 Fe at 2.04–2.07 Å
F ×1 at 0.8945 0.8482 0.8506; neighbours 1 Li at 1.85 Å, 2 Fe at 2.01–2.05 Å
F ×1 at 0.0570 0.1403 0.1450; neighbours 2 Li at 1.92–1.94 Å, 2 Fe at 2.10–2.12 Å
F ×1 at 0.5755 0.4115 0.8214; neighbours 2 Li at 1.95–2.01 Å, 2 Fe at 2.10 Å
F ×1 at 0.3865 0.1827 0.5570; neighbours 1 Li at 1.87 Å, 2 Fe at 2.05–2.07 Å
Volume 55.7 Å³ per formula unit, formation energy -13.46 eV per formula unit

---

LiFeF3
Space group Cmmm (No. 65), 20 atoms in the conventional cell
Cell: a = 7.116 Å, b = 10.005 Å, c = 3.168 Å
Li ×2 at 0.0000 0.0000 0.5000; neighbours 4 F at 2.11 Å
Li ×2 at 0.0000 0.5000 0.5000; neighbours 4 F at 1.85 Å
Fe ×4 at 0.2500 0.7500 0.0000; neighbours 6 F at 2.04–2.09 Å
F ×8 at 0.3139 0.8710 0.5000; neighbours 1 Li at 1.85 Å, 2 Fe at 2.04 Å
F ×4 at 0.0000 0.8605 0.0000; neighbours 2 Fe at 2.09 Å, 2 Li at 2.11 Å
Volume 56.4 Å³ per formula unit, formation energy -13.40 eV per formula unit

---

LiFeF4
Space group Cmmm (No. 65), 12 atoms in the conventional cell
Cell: a = 6.340 Å, b = 6.610 Å, c = 3.034 Å
Li ×2 at 0.5000 0.0000 0.5000; neighbours 6 F at 2.00–2.05 Å
Fe ×2 at 0.5000 0.5000 0.0000; neighbours 6 F at 1.86–1.97 Å
F ×4 at 0.5000 0.3095 0.5000; neighbours 2 Fe at 1.97 Å, 1 Li at 2.05 Å
F ×4 at 0.7058 0.0000 0.0000; neighbours 1 Fe at 1.86 Å, 2 Li at 2.00 Å
Volume 63.6 Å³ per formula unit, formation energy -16.68 eV per formula unit

---

Li2Fe3F8
Space group P2_1/c (No. 14), 52 atoms in the conventional cell
Cell: a = 5.846 Å, b = 10.023 Å, c = 10.489 Å, β = 94.03 °
Li ×4 at 0.6176 0.0533 0.2912; neighbours 4 F at 1.85–1.96 Å
Li ×4 at 0.8623 0.6393 0.3844; neighbours 4 F at 1.79–1.95 Å
Fe ×4 at 0.6102 0.3626 0.4641; neighbours 6 F at 1.98–2.13 Å
Fe ×4 at 0.8581 0.3548 0.2142; neighbours 6 F at 1.99–2.24 Å
Fe ×4 at 0.8670 0.6285 0.0552; neighbours 6 F at 1.99–2.16 Å
F ×4 at 0.6500 0.4935 0.1343; neighbours 1 Li at 1.89 Å, 2 Fe at 1.99–2.07 Å
F ×4 at 0.6313 0.2382 0.3064; neighbours 1 Li at 1.86 Å, 2 Fe at 2.06–2.08 Å
F ×4 at 0.6043 0.0106 0.1197; neighbours 1 Li at 1.85 Å, 2 Fe at 2.07–2.10 Å
F ×4 at 0.6507 0.7357 0.4700; neighbours 1 Li at 1.85 Å, 2 Fe at 1.98–2.02 Å
F ×4 at 0.8644 0.4604 0.3819; neighbours 1 Li at 1.79 Å, 2 Fe at 2.02–2.05 Å
F ×4 at 0.8879 0.9767 0.3851; neighbours 1 Li at 1.96 Å, 3 Fe at 2.08–2.24 Å
F ×4 at 0.9069 0.7176 0.2245; neighbours 1 Li at 1.89 Å, 2 Fe at 1.99–2.02 Å
F ×4 at 0.8920 0.2530 0.0425; neighbours 1 Li at 1.95 Å, 3 Fe at 2.09–2.16 Å
Volume 153.3 Å³ per formula unit, formation energy -34.41 eV per formula unit

---

LiFe2F5
Space group C2/c (No. 15), 64 atoms in the conventional cell
Cell: a = 13.475 Å, b = 6.650 Å, c = 9.863 Å, β = 117.64 °
Li ×8 at 0.3215 0.3859 0.1847; neighbours 4 F at 1.78–1.85 Å
Fe ×8 at 0.1445 0.6310 0.8625; neighbours 6 F at 1.98–2.37 Å
Fe ×8 at 0.4264 0.6918 0.4813; neighbours 5 F at 1.95–2.09 Å
F ×8 at 0.9370 0.9579 0.3611; neighbours 1 Li at 1.78 Å, 2 Fe at 2.00–2.04 Å
F ×8 at 0.1936 0.9218 0.9593; neighbours 1 Li at 1.85 Å, 2 Fe at 2.10–2.12 Å
F ×8 at 0.1266 0.3232 0.8873; neighbours 1 Li at 1.84 Å, 2 Fe at 1.95–2.09 Å
F ×8 at 0.2948 0.8090 0.2831; neighbours 1 Li at 1.81 Å, 2 Fe at 1.99–2.09 Å
F ×8 at 0.9927 0.6425 0.6118; neighbours 3 Fe at 1.98–2.37 Å
Volume 97.9 Å³ per formula unit, formation energy -20.53 eV per formula unit

---

LiFeF4
Space group Pnma (No. 62), 48 atoms in the conventional cell
Cell: a = 7.987 Å, b = 8.846 Å, c = 8.274 Å
Li ×8 at 0.8448 0.0425 0.7347; neighbours 4 F at 1.83–2.07 Å
Fe ×4 at 0.4397 0.2500 0.1138; neighbours 6 F at 1.81–2.10 Å
Fe ×4 at 0.6032 0.2500 0.5142; neighbours 6 F at 1.84–2.05 Å
F ×8 at 0.4611 0.9050 0.3507; neighbours 1 Fe at 1.84 Å, 1 Li at 1.88 Å
F ×8 at 0.5891 0.0977 0.0856; neighbours 1 Fe at 1.81 Å, 1 Li at 1.83 Å
F ×4 at 0.5613 0.7500 0.6509; neighbours 2 Fe at 1.90–1.95 Å
F ×4 at 0.6641 0.7500 0.1199; neighbours 2 Fe at 2.05–2.10 Å, 2 Li at 2.07 Å
F ×8 at 0.7419 0.3902 0.3787; neighbours 1 Li at 1.93 Å, 2 Fe at 2.01 Å
Volume 73.1 Å³ per formula unit, formation energy -16.25 eV per formula unit

---

LiFeF4
Space group P2_1/c (No. 14), 24 atoms in the conventional cell
Cell: a = 6.075 Å, b = 7.748 Å, c = 10.019 Å, β = 120.52 °
Li ×4 at 0.7078 0.0401 0.7773; neighbours 4 F at 1.82–1.92 Å
Fe ×4 at 0.3481 0.3191 0.4456; neighbours 5 F at 1.81–2.08 Å
F ×4 at 0.2814 0.1814 0.2812; neighbours 1 Li at 1.83 Å, 1 Fe at 1.83 Å
F ×4 at 0.5299 0.1717 0.6040; neighbours 1 Fe at 1.81 Å, 1 Li at 1.82 Å
F ×4 at 0.9774 0.8623 0.1024; neighbours 1 Fe at 1.81 Å, 1 Li at 1.83 Å
F ×4 at 0.4562 0.5220 0.6028; neighbours 1 Li at 1.92 Å, 2 Fe at 1.94–2.08 Å
Volume 101.6 Å³ per formula unit, formation energy -16.09 eV per formula unit

* * *

Crystal structure (±0.7 kcal/mol per atom)

### Li3Fe2F7
Space group P2_1/c (No. 14), 48 atoms in the conventional cell
Cell: a = 7.427 Å, b = 10.386 Å, c = 8.405 Å, β = 122.56 °
Li ×4 at 0.2209 0.5656 0.1475; neighbours 5 F at 1.86–2.17 Å
Li ×4 at 0.6509 0.2292 0.5684; neighbours 5 F at 1.82–2.25 Å
Li ×4 at 0.8827 0.9067 0.6838; neighbours 5 F at 1.88–2.05 Å
Fe ×4 at 0.3140 0.2749 0.1735; neighbours 6 F at 1.94–2.19 Å
Fe ×4 at 0.2256 0.9226 0.1015; neighbours 6 F at 1.97–2.19 Å
F ×4 at 0.4575 0.4570 0.2616; neighbours 1 Li at 1.86 Å, 2 Fe at 2.02–2.10 Å
F ×4 at 0.8109 0.3841 0.6433; neighbours 3 Li at 1.89–1.97 Å, 1 Fe at 1.97 Å
F ×4 at 0.3663 0.7301 0.1778; neighbours 3 Li at 1.96–2.25 Å, 2 Fe at 2.05–2.19 Å
F ×4 at 0.6536 0.7777 0.5705; neighbours 2 Li at 1.91–1.96 Å, 2 Fe at 2.10–2.19 Å
F ×4 at 0.8808 0.8886 0.9261; neighbours 1 Li at 2.05 Å, 3 Fe at 2.08–2.19 Å
F ×4 at 0.7846 0.0761 0.6689; neighbours 2 Li at 1.82–1.88 Å, 1 Fe at 1.97 Å
F ×4 at 0.0695 0.3846 0.0136; neighbours 3 Li at 1.89–2.17 Å, 1 Fe at 1.94 Å
Volume 136.6 Å³ per formula unit, formation energy -767 kcal/mol